## Lowest-energy products of mixtures of solids, 0 K (computed)

Lu2O3 + SiO2 -> Lu2SiO5   -62 ± 13 kJ/mol
CaI2 + Pt: no products of lower energy found
2 TlBr3 + 3 Cu -> 3 CuBr + Tl2Br3   -255 ± 20 kJ/mol
BaI2 + Pb: no products of lower energy found
TlI + TiI4: no products of lower energy found
3 PtTe2 + 5 Pu -> PuPt3 + 2 Pu2Te3   -1358 ± 50 kJ/mol
BaBr2 + PbBr2: no products of lower energy found
CaSe + In: no products of lower energy found

* * *

2 SbBr3 + 3 Ba = 2 Sb + 3 BaBr2
Formation energies (kcal/mol): SbBr3 -60.0; Ba 0.0; Sb 0.0; BaBr2 -178.6.
ΔE = 2×(0.0) + 3×(-178.6) − 2×(-60.0) − 3×(0.0) ≈ -416 ± 5 kcal/mol

AcCl3 + BeCl2: no products of lower energy found

Al2Te3 + Os: no products of lower energy found

H2O + V2O5: no products of lower energy found

MgCl2 + SnCl4: no products of lower energy found

2 Nd2Te3 + OsTe2 = Os + 4 NdTe2
Formation energies (kcal/mol): Nd2Te3 -198.7; OsTe2 -11.8; Os 0.0; NdTe2 -103.3.
ΔE = 1×(0.0) + 4×(-103.3) − 2×(-198.7) − 1×(-11.8) ≈ -4 ± 11 kcal/mol

2 PF5 + 5 Mn = 2 P + 5 MnF2
Formation energies (kcal/mol): PF5 -388; Mn 0; P 0; MnF2 -207.
ΔE = 2×(0) + 5×(-207) − 2×(-388) − 5×(0) = -259 ± 8 kcal/mol

DyBr3 + CsBr: no products of lower energy found

3 NiF2 + 2 Sm = 3 Ni + 2 SmF3
Formation energies (kcal/mol): NiF2 -158; Sm 0; Ni 0; SmF3 -405.
ΔE = 3×(0) + 2×(-405) − 3×(-158) − 2×(0) = -336 ± 5 kcal/mol

LuF3 + Hg2F2: no products of lower energy found

* * *

CoBr2 + FeBr3: no products of lower energy found
TiSe2 + OsSe2: no products of lower energy found
PtSe2 + Sm2Se3: no products of lower energy found
TlBr + TcBr4: no products of lower energy found
2 P2S5 + 5 Ti → 4 P + 5 TiS2   -18.42 ± 0.6 eV
SiSe2 + Tm2Se3: no products of lower energy found
Tl2O + 2 Na → 2 Tl + Na2O   -2.61 ± 0.1 eV
11 NiS + 11 Pt → 2 NiPt3 + 3 Ni3S2 + 5 PtS   -1.38 ± 1.1 eV